Relaxed crystal structure (computed, ±0.03 eV/atom)

Fe2GeSe4
Space group Pnma (No. 62), 28 atoms in the conventional cell
Cell: a = 13.053 Å, b = 7.539 Å, c = 6.192 Å
Fe ×4 at 0.7700 0.2500 0.0038; neighbours 6 Se at 2.55–2.74 Å
Fe ×4 at 0.0000 0.0000 0.5000; neighbours 6 Se at 2.57–2.67 Å
Ge ×4 at 0.4121 0.7500 0.4170; neighbours 4 Se at 2.34–2.37 Å
Se ×8 at 0.8316 0.9930 0.2551; neighbours 1 Ge at 2.37 Å, 3 Fe at 2.61–2.74 Å
Se ×4 at 0.0756 0.7500 0.2485; neighbours 1 Ge at 2.37 Å, 3 Fe at 2.55–2.64 Å
Se ×4 at 0.5924 0.2500 0.2052; neighbours 1 Ge at 2.34 Å, 3 Fe at 2.57–2.63 Å
Volume 152.3 Å³ per formula unit, formation energy -0.342 eV/atom